## Relaxed crystal structures (calculated, ±1.2 kcal/mol per atom)

PuS2
Space group P4/nmm (No. 129), 6 atoms in the conventional cell, origin choice 2
Cell: a = 3.911 Å, c = 7.802 Å
Pu ×2 at 0.7500 0.7500 0.7700
S ×2 at 0.2500 0.2500 0.8639
S ×2 at 0.7500 0.2500 0.5000
Volume 59.7 Å³ per formula unit, formation energy -125 kcal/mol

HSbO2F6
Space group P-1 (No. 2), 20 atoms in the conventional cell
Cell: a = 4.808 Å, b = 7.626 Å, c = 7.974 Å, α = 89.28 °, β = 89.64 °, γ = 86.41 °
Sb ×2 at 0.5458 0.2300 0.7096
H ×2 at 0.0042 0.8331 0.1005
O ×2 at 0.9611 0.7644 0.7669
O ×2 at 0.1608 0.6605 0.7608
F ×2 at 0.1298 0.8163 0.4111
F ×2 at 0.2608 0.2433 0.8788
F ×2 at 0.1906 0.8786 0.0927
F ×2 at 0.3403 0.3387 0.5410
F ×2 at 0.3276 0.5679 0.2012
F ×2 at 0.4492 0.0011 0.6870
Volume 145.9 Å³ per formula unit, formation energy -398 kcal/mol